## Crystal structure (computed, ±0.03 eV/atom)

SbSI
Space group P-1 (No. 2), 12 atoms in the conventional cell
Cell: a = 3.759 Å, b = 8.690 Å, c = 11.957 Å, α = 85.75 °, β = 89.74 °, γ = 89.66 °
Sb ×2; neighbours 2 S at 2.48 Å, 1 I at 2.80 Å
Sb ×2; neighbours 2 S at 2.51 Å, 1 I at 2.75 Å
S ×2; neighbours 2 Sb at 2.51 Å
S ×2; neighbours 2 Sb at 2.48 Å
I ×2; neighbours 1 Sb at 2.80 Å
I ×2; neighbours 1 Sb at 2.75 Å
Volume 97.4 Å³ per formula unit, formation energy -0.219 eV/atom

---

## Crystal structures (±0.7 kcal/mol per atom)

### ZrMo2O8
Space group C2/m (No. 12), 22 atoms in the conventional cell
Cell: a = 10.000 Å, b = 5.946 Å, c = 5.636 Å, β = 92.38 °
Zr ×2 at 0.5000 0.5000 0.0000
Mo ×4 at 0.3344 0.0000 0.3043
O ×8 at 0.5999 0.7484 0.8202
O ×4 at 0.1571 0.0000 0.2546
O ×4 at 0.3648 0.0000 0.6032
Volume 167.4 Å³ per formula unit, formation energy -614 kcal/mol

---

### CsEuS2
Space group P6_3/mmc (No. 194), 8 atoms in the conventional cell
Cell: a = 4.121 Å, c = 15.924 Å
Cs ×2 at 0.6667 0.3333 0.2500
Eu ×2 at 0.0000 0.0000 0.5000
S ×4 at 0.6667 0.3333 0.9072
Volume 117.1 Å³ per formula unit, formation energy -175 kcal/mol